Relaxed crystal structures (calculated, ±0.03 eV per atom)

ZrI3
Space group Pmmn (No. 59), 16 atoms in the conventional cell, origin choice 2
Cell: a = 6.619 Å, b = 12.484 Å, c = 7.212 Å
Zr ×4 at 0.9815 0.2500 0.2532
I ×4 at 0.7500 0.4174 0.0855
I ×2 at 0.7500 0.2500 0.5878
I ×4 at 0.7500 0.5880 0.5854
I ×2 at 0.2500 0.2500 0.9294
Volume 149.0 Å³ per formula unit, formation energy -4.38 eV per formula unit

ZrI3
Space group P-62m (No. 189), 8 atoms in the conventional cell
Cell: a = 7.216 Å, c = 6.602 Å
Zr ×2 at 0.0000 0.0000 0.7329
I ×3 at 0.3241 0.0000 0.0000
I ×3 at 0.3346 0.3346 0.5000
Volume 148.9 Å³ per formula unit, formation energy -4.38 eV per formula unit
Same arrangement of atoms: ZrBr3, HfI3, ZrCl3, TiI3

ZrI2
Space group P2_1/m (No. 11), 12 atoms in the conventional cell
Cell: a = 6.800 Å, b = 3.719 Å, c = 14.900 Å, β = 95.54 °
Zr ×2 at 0.1876 0.7500 0.4965
Zr ×2 at 0.6891 0.7500 0.0039
I ×2 at 0.1016 0.7500 0.1098
I ×2 at 0.0505 0.2500 0.3527
I ×2 at 0.4457 0.2500 0.6099
I ×2 at 0.6112 0.2500 0.1474
Volume 93.8 Å³ per formula unit, formation energy -3.12 eV per formula unit